MgZn4V8O16 polymorphs (computed, machine-learned potential, ±4 kcal/mol)

a) P1, 299.3 Å³ per formula unit, energy above the lowest 0.0 kcal/mol
   Mg: 6 O at 2.03–2.23 Å
   V: 5 to 6 O at 1.87–2.35 Å, 0 to 1 V at 2.70–2.79 Å
   Zn: 4 to 5 O at 1.87–2.31 Å
   O: 0 to 2 Zn at 1.87–2.31 Å, 2 to 4 V at 1.87–2.35 Å, 0 to 2 Mg at 2.03–2.23 Å
b) P1, 293.0 Å³ per formula unit, energy above the lowest 23.2 kcal/mol
   Mg: 6 O at 1.98–2.15 Å
   V: 5 to 6 O at 1.91–2.72 Å, 0 to 1 V at 2.74 Å
   Zn: 4 to 5 O at 1.87–2.22 Å
   O: 0 to 2 Mg at 1.98–2.15 Å, 1 to 4 V at 1.91–2.72 Å, 0 to 2 Zn at 1.87–2.22 Å
c) P1, 309.8 Å³ per formula unit, energy above the lowest 36.3 kcal/mol
   Mg: 5 O at 1.92–2.15 Å
   V: 5 to 6 O at 1.82–2.47 Å
   Zn: 4 to 5 O at 1.94–2.28 Å
   O: 0 to 2 Zn at 1.94–2.28 Å, 2 to 4 V at 1.82–2.47 Å, 0 to 2 Mg at 1.92–2.15 Å
d) P1, 296.7 Å³ per formula unit, energy above the lowest 18.4 kcal/mol
   Mg: 4 O at 1.90–1.98 Å
   V: 6 O at 1.96–2.36 Å, 0 to 1 V at 2.75 Å
   Zn: 2 to 5 O at 1.90–2.35 Å
   O: 0 to 2 Zn at 1.90–2.35 Å, 2 to 4 V at 1.96–2.36 Å, 0 to 2 Mg at 1.90–1.98 Å

---

Relaxed crystal structures (±0.05 eV per atom)

### Zn2VHO5
Space group Pnma (No. 62), 72 atoms in the conventional cell
Cell: a = 14.584 Å, b = 5.995 Å, c = 8.867 Å
V ×4 at 0.4258 0.2500 0.1880; neighbours 4 O at 1.68–1.73 Å
V ×4 at 0.3385 0.7500 0.5196; neighbours 4 O at 1.65–1.79 Å
Zn ×4 at 0.4253 0.2500 0.5907; neighbours 5 O at 1.95–2.10 Å
Zn ×4 at 0.2905 0.7500 0.1558; neighbours 4 O at 2.01–2.06 Å
Zn ×8 at 0.3598 0.9962 0.8755; neighbours 6 O at 1.96–2.24 Å
H ×4 at 0.5021 0.2500 0.8543; neighbours 1 O at 0.97 Å
H ×4 at 0.2139 0.7500 0.8921; neighbours 1 O at 0.97 Å
O ×4 at 0.2533 0.7500 0.3742; neighbours 1 V at 1.79 Å, 3 Zn at 2.01–2.24 Å
O ×4 at 0.4036 0.2500 0.3737; neighbours 1 V at 1.68 Å, 1 Zn at 1.95 Å
O ×4 at 0.4590 0.7500 0.8470; neighbours 1 V at 1.71 Å, 2 Zn at 2.08 Å
O ×8 at 0.3776 0.0122 0.1112; neighbours 1 V at 1.73 Å, 2 Zn at 2.06–2.11 Å
O ×4 at 0.4390 0.7500 0.4352; neighbours 1 V at 1.65 Å, 1 Zn at 1.99 Å
O ×8 at 0.3321 0.9890 0.6307; neighbours 1 V at 1.74 Å, 2 Zn at 2.10–2.21 Å
O ×4 at 0.4398 0.2500 0.8170; neighbours 1 H at 0.97 Å, 3 Zn at 1.99–2.02 Å
O ×4 at 0.2771 0.7500 0.9274; neighbours 1 H at 0.97 Å, 3 Zn at 1.96–2.03 Å
Volume 96.9 Å³ per formula unit, formation energy -17.51 eV per formula unit

### BeGe3
Space group P1 (No. 1), 4 atoms in the conventional cell
Cell: a = 4.002 Å, b = 4.261 Å, c = 4.285 Å, α = 72.30 °, β = 89.63 °, γ = 89.61 °
Be ×1 at 0.8678 0.8294 0.0858; neighbours 3 Ge at 2.23–2.27 Å
Ge ×1 at 0.1307 0.3510 0.5989; neighbours 3 Ge at 2.49–2.51 Å
Ge ×1 at 0.6368 0.1340 0.3819; neighbours 1 Be at 2.26 Å, 4 Ge at 2.49–2.77 Å
Ge ×1 at 0.3647 0.6855 0.9333; neighbours 2 Be at 2.23–2.27 Å, 3 Ge at 2.50–2.77 Å
Volume 69.6 Å³ per formula unit, formation energy 1.32 eV per formula unit

### Gd3YO6
Space group R-3 (No. 148), 60 atoms in the conventional cell
Cell: a = 9.696 Å, c = 11.357 Å
Gd ×18 at 0.6279 0.5603 0.6239; neighbours 6 O at 2.25–2.39 Å
Y ×3 at 0.3333 0.6667 0.6667; neighbours 6 O at 2.27 Å
Y ×3 at 0.6667 0.3333 0.8333; neighbours 6 O at 2.23 Å
O ×18 at 0.0269 0.8098 0.9039; neighbours 3 Gd at 2.25–2.39 Å, 1 Y at 2.27 Å
O ×18 at 0.8257 0.5202 0.7052; neighbours 1 Y at 2.23 Å, 3 Gd at 2.28–2.34 Å
Volume 154.1 Å³ per formula unit, formation energy -38.32 eV per formula unit
Same arrangement of atoms: Ho3ScO6, Mn3TeO6, Ca3WO6, La3ScO6

### Pb4P2SO12
Space group I-42d (No. 122), 76 atoms in the conventional cell
Cell: a = 10.418 Å, c = 10.440 Å
P ×8 at 0.7500 0.6225 0.8750; neighbours 4 O at 1.54 Å
Pb ×16 at 0.9224 0.1741 0.3099; neighbours 6 O at 2.31–2.82 Å
S ×4 at 0.5000 0.5000 0.5000; neighbours 4 O at 1.48 Å
O ×16 at 0.7058 0.2022 0.2373; neighbours 1 P at 1.54 Å, 2 Pb at 2.40–2.52 Å
O ×16 at 0.5689 0.4058 0.5802; neighbours 1 S at 1.48 Å, 2 Pb at 2.54–2.82 Å
O ×16 at 0.4614 0.6378 0.1716; neighbours 1 P at 1.54 Å, 2 Pb at 2.31–2.66 Å
Volume 283.3 Å³ per formula unit, formation energy -36.31 eV per formula unit

### MnVP4O14
Space group P1 (No. 1), 20 atoms in the conventional cell
Cell: a = 4.725 Å, b = 6.976 Å, c = 7.891 Å, α = 87.48 °, β = 88.44 °, γ = 72.60 °
Mn ×1 at 0.7811 0.7333 0.0052; neighbours 6 O at 1.91–2.15 Å
V ×1 at 0.2216 0.2759 0.5076; neighbours 6 O at 1.82–1.92 Å
P ×1 at 0.3966 0.4946 0.1810; neighbours 4 O at 1.49–1.59 Å
P ×1 at 0.2283 0.8912 0.7714; neighbours 4 O at 1.50–1.60 Å
P ×1 at 0.7891 0.1059 0.2748; neighbours 4 O at 1.47–1.59 Å
P ×1 at 0.6042 0.5021 0.6918; neighbours 4 O at 1.47–1.59 Å
O ×1 at 0.0510 0.1712 0.3281; neighbours 1 P at 1.52 Å, 1 V at 1.92 Å
O ×1 at 0.1626 0.0842 0.6579; neighbours 1 P at 1.54 Å, 1 V at 1.83 Å
O ×1 at 0.1598 0.5434 0.0514; neighbours 1 P at 1.49 Å, 1 Mn at 1.91 Å
O ×1 at 0.2674 0.4748 0.3623; neighbours 1 P at 1.56 Å, 1 V at 1.82 Å
O ×1 at 0.3846 0.3768 0.6787; neighbours 1 P at 1.55 Å, 1 V at 1.84 Å
O ×1 at 0.5805 0.1134 0.4344; neighbours 1 P at 1.57 Å, 1 V at 1.83 Å
O ×1 at 0.5957 0.2719 0.1468; neighbours 2 P at 1.59 Å
O ×1 at 0.4160 0.7277 0.6438; neighbours 2 P at 1.59 Å
O ×1 at 0.4059 0.9020 0.9234; neighbours 1 P at 1.50 Å, 1 Mn at 1.92 Å
O ×1 at 0.5890 0.6302 0.1881; neighbours 1 P at 1.50 Å, 1 Mn at 1.91 Å
O ×1 at 0.7237 0.4914 0.8638; neighbours 1 P at 1.47 Å, 1 Mn at 2.15 Å
O ×1 at 0.8349 0.4457 0.5498; neighbours 1 P at 1.52 Å, 1 V at 1.89 Å
O ×1 at 0.8712 0.9132 0.1900; neighbours 1 P at 1.47 Å, 1 Mn at 2.10 Å
O ×1 at 0.9422 0.8465 0.8135; neighbours 1 P at 1.50 Å, 1 Mn at 1.92 Å
Volume 247.9 Å³ per formula unit, formation energy -46.58 eV per formula unit

### PdY6Br10
Space group P-1 (No. 2), 17 atoms in the conventional cell
Cell: a = 7.199 Å, b = 9.024 Å, c = 9.036 Å, α = 108.71 °, β = 97.06 °, γ = 106.21 °
Y ×2 at 0.3727 0.1435 0.1846; neighbours 5 Br at 2.80–3.00 Å
Y ×2 at 0.8737 0.9557 0.2531; neighbours 5 Br at 2.89–2.96 Å
Y ×2 at 0.0227 0.6921 0.9007; neighbours 5 Br at 2.81–3.01 Å
Pd ×1 at 0.0000 0.0000 0.0000
Br ×2 at 0.9090 0.6269 0.1776; neighbours 3 Y at 2.91–2.93 Å
Br ×2 at 0.2646 0.0840 0.4646; neighbours 3 Y at 2.89–2.94 Å
Br ×2 at 0.4475 0.8191 0.0872; neighbours 4 Y at 2.96–3.01 Å
Br ×2 at 0.3720 0.4707 0.2789; neighbours 2 Y at 2.80 Å
Br ×2 at 0.7952 0.2686 0.3614; neighbours 3 Y at 2.92–2.97 Å
Volume 519.2 Å³ per formula unit, formation energy -30.47 eV per formula unit

### GdFe4P12
Space group Im-3 (No. 204), 34 atoms in the conventional cell
Cell: a = 7.764 Å
Gd ×2 at 0.5000 0.5000 0.5000; neighbours 12 P at 2.97 Å, 8 Fe at 3.36 Å
Fe ×8 at 0.7500 0.7500 0.7500; neighbours 6 P at 2.24 Å, 2 Gd at 3.36 Å
P ×24 at 0.1475 0.3508 0.5000; neighbours 2 Fe at 2.24 Å, 2 P at 2.29–2.32 Å, 1 Gd at 2.97 Å
Volume 234.0 Å³ per formula unit, formation energy -10.11 eV per formula unit
Same arrangement of atoms: YbOs4Sb12, NdRu4P12, KFe4Sb12, CeRu4P12

### ScB2
Space group Cm (No. 8), 12 atoms in the conventional cell
Cell: a = 8.195 Å, b = 4.474 Å, c = 4.151 Å, β = 118.88 °
Sc ×2 at 0.7299 0.0000 0.1548; neighbours 11 B at 2.41–2.87 Å, 6 Sc at 2.70–4.15 Å
Sc ×2 at 0.9721 0.5000 0.4347; neighbours 12 B at 2.49–3.04 Å, 6 Sc at 2.70–4.15 Å
B ×4 at 0.8789 0.8095 0.8185; neighbours 3 B at 1.69 Å, 6 Sc at 2.41–3.04 Å
B ×2 at 0.5447 0.5000 0.7708; neighbours 3 B at 1.69 Å, 5 Sc at 2.55–2.74 Å
B ×2 at 0.7462 0.5000 0.7529; neighbours 3 B at 1.69 Å, 6 Sc at 2.52–2.99 Å
Volume 33.3 Å³ per formula unit, formation energy -0.53 eV per formula unit

---

MgZn2V4O12 polymorphs (±12 kJ/mol)

A) P1, 191.3 Å³ per formula unit, relative energy 42.4 kJ/mol; a = 5.087 Å, b = 5.178 Å, c = 7.262 Å, α = 90.0 °, β = 89.3 °, γ = 89.7 °
   Mg: 7 O at 2.04–2.57 Å
   V: 6 O at 1.66–2.22 Å
   Zn: 4 O at 1.96–2.31 Å
   O: 2 V at 1.66–2.22 Å, 0 to 1 Mg at 2.04–2.57 Å, 0 to 1 Zn at 1.96–2.31 Å

B) P1, 191.5 Å³ per formula unit, relative energy 0.0 kJ/mol; a = 5.026 Å, b = 5.181 Å, c = 7.360 Å, α = 89.1 °, β = 89.6 °, γ = 88.4 °
   Mg: 7 O at 2.02–2.53 Å
   V: 6 O at 1.66–2.30 Å
   Zn: 3 to 6 O at 1.93–2.34 Å
   O: 2 V at 1.66–2.30 Å, 0 to 1 Zn at 1.93–2.34 Å, 0 to 1 Mg at 2.02–2.53 Å

---

LiZn2V3O8 polymorphs (±9 kJ/mol)

A) P-1, 142.3 Å³ per formula unit, energy above the lowest 2.4 kJ/mol; a = 5.831 Å, b = 5.854 Å, c = 10.099 Å, α = 74.0 °, β = 74.1 °, γ = 60.6 °
   Li: 6 O at 2.04–2.08 Å
   V: 6 O at 1.86–2.05 Å
   Zn: 4 O at 1.93–1.97 Å
   O: 1 Zn at 1.93–1.97 Å, 2 to 3 V at 1.86–2.05 Å, 0 to 1 Li at 2.04–2.08 Å

B) P1, 142.4 Å³ per formula unit, energy above the lowest 3.2 kJ/mol; a = 5.866 Å, b = 5.874 Å, c = 8.263 Å, α = 90.3 °, β = 90.2 °, γ = 90.6 °
   Li: 6 O at 2.02–2.13 Å
   V: 6 O at 1.81–2.05 Å, 0 to 1 V at 2.84 Å
   Zn: 4 O at 1.93–1.98 Å
   O: 1 Zn at 1.93–1.98 Å, 2 to 3 V at 1.81–2.05 Å, 0 to 1 Li at 2.02–2.13 Å

C) C2/c, 142.3 Å³ per formula unit, energy above the lowest 0.8 kJ/mol; a = 10.175 Å, b = 5.833 Å, c = 10.192 Å, β = 109.8 °
   Li: 6 O at 2.03–2.10 Å
   V: 6 O at 1.88–2.05 Å
   Zn: 4 O at 1.94–1.97 Å
   O: 1 Zn at 1.94–1.97 Å, 2 to 3 V at 1.88–2.05 Å, 0 to 1 Li at 2.03–2.10 Å

D) C2/m, 142.3 Å³ per formula unit, energy above the lowest 0.0 kJ/mol; a = 10.062 Å, b = 5.901 Å, c = 5.888 Å, β = 125.5 °
   Li: 6 O at 2.05–2.08 Å
   V: 6 O at 1.87–2.05 Å
   Zn: 4 O at 1.93–1.97 Å
   O: 1 Zn at 1.93–1.97 Å, 2 to 3 V at 1.87–2.05 Å, 0 to 1 Li at 2.05–2.08 Å